Crystal structures (computed, ±0.05 eV/atom)

### Ca2HgTl
Space group Fm-3m (No. 225), 16 atoms in the conventional cell
Cell: a = 7.560 Å
Ca ×8 at 0.7500 0.7500 0.2500; neighbours 4 Tl at 3.27 Å, 4 Hg at 3.27 Å, 6 Ca at 3.78 Å
Tl ×4 at 0.5000 0.0000 0.0000; neighbours 8 Ca at 3.27 Å
Hg ×4 at 0.5000 0.5000 0.0000; neighbours 8 Ca at 3.27 Å
Volume 108.0 Å³ per formula unit, formation energy -0.566 eV/atom

### Li3VF6
Space group P-31c (No. 163), 20 atoms in the conventional cell
Cell: a = 5.005 Å, c = 9.410 Å
Li ×4 at 0.3333 0.6667 0.9456; neighbours 6 F at 1.89–2.34 Å
Li ×2 at 0.0000 0.0000 0.2500; neighbours 6 F at 2.04 Å
V ×2 at 0.3333 0.6667 0.2500; neighbours 6 F at 1.92 Å
F ×12 at 0.0247 0.6721 0.3693; neighbours 3 Li at 1.89–2.34 Å, 1 V at 1.92 Å
Volume 102.1 Å³ per formula unit, formation energy -3.171 eV/atom

### TbClO2
Space group Cm (No. 8), 16 atoms in the conventional cell
Cell: a = 9.688 Å, b = 3.753 Å, c = 8.084 Å, β = 117.85 °
Tb ×2 at 0.3303 0.5000 0.6962; neighbours 5 O at 2.08–2.50 Å, 3 Cl at 2.83–2.85 Å
Tb ×2 at 0.1680 0.0000 0.2973; neighbours 5 O at 2.18–2.54 Å, 3 Cl at 2.82–2.85 Å
Cl ×2 at 0.3506 0.5000 0.2249; neighbours 3 Tb at 2.82–2.85 Å
Cl ×2 at 0.1495 0.0000 0.7737; neighbours 3 Tb at 2.83–2.85 Å
O ×2 at 0.1491 0.5000 0.4227; neighbours 3 Tb at 2.08–2.18 Å
O ×2 at 0.3597 0.0000 0.5960; neighbours 3 Tb at 2.12–2.26 Å
O ×4 at 0.4962 0.8257 0.9946; neighbours 1 O at 1.31 Å, 2 Tb at 2.50–2.54 Å
Volume 65.0 Å³ per formula unit, formation energy -2.394 eV/atom

### MgFe2O4
Space group C2/m (No. 12), 14 atoms in the conventional cell
Cell: a = 10.526 Å, b = 3.305 Å, c = 5.014 Å, β = 105.25 °
Mg ×2 at 0.5000 0.0000 0.0000; neighbours 6 O at 2.09–2.12 Å
Fe ×4 at 0.8662 0.0000 0.5005; neighbours 5 O at 1.86–2.04 Å
O ×4 at 0.8312 0.5000 0.6686; neighbours 3 Fe at 1.93–2.03 Å, 1 Mg at 2.09 Å
O ×4 at 0.5471 0.5000 0.7774; neighbours 2 Fe at 1.86–2.04 Å, 2 Mg at 2.12 Å
Volume 84.2 Å³ per formula unit, formation energy -2.042 eV/atom

### AgCd2InTe4
Space group I-42m (No. 121), 16 atoms in the conventional cell
Cell: a = 6.457 Å, c = 12.790 Å
Cd ×4 at 0.5000 0.0000 0.2500; neighbours 4 Te at 2.80 Å
In ×2 at 0.5000 0.5000 0.5000; neighbours 4 Te at 2.78 Å
Ag ×2 at 0.0000 0.0000 0.5000; neighbours 4 Te at 2.77 Å
Te ×8 at 0.2505 0.2505 0.1232; neighbours 1 Ag at 2.77 Å, 1 In at 2.78 Å, 2 Cd at 2.80 Å
Volume 266.7 Å³ per formula unit, formation energy -0.432 eV/atom

### Ba3Al2Ga2Fe2O12
Space group P2_1 (No. 4), 42 atoms in the conventional cell
Cell: a = 9.211 Å, b = 8.767 Å, c = 9.234 Å, β = 119.54 °
Ba ×2 at 0.1597 0.7709 0.8326; neighbours 6 O at 2.65–2.77 Å
Ba ×2 at 0.8279 0.7569 0.1630; neighbours 9 O at 2.61–3.36 Å
Ba ×2 at 0.5007 0.7431 0.5000; neighbours 9 O at 2.73–3.09 Å
Al ×2 at 0.1673 0.9582 0.1876; neighbours 4 O at 1.75 Å
Al ×2 at 0.1731 0.0636 0.5110; neighbours 4 O at 1.75 Å
Ga ×2 at 0.8229 0.9545 0.4836; neighbours 4 O at 1.83 Å
Ga ×2 at 0.5062 0.9606 0.8257; neighbours 4 O at 1.82–1.84 Å
Fe ×2 at 0.4857 0.0594 0.1598; neighbours 4 O at 1.86–1.88 Å
Fe ×2 at 0.8421 0.0650 0.8299; neighbours 4 O at 1.85–1.87 Å
O ×2 at 0.0611 0.9998 0.9725; neighbours 1 Al at 1.77 Å, 1 Fe at 1.87 Å, 2 Ba at 2.77–2.99 Å
O ×2 at 0.4199 0.2621 0.1466; neighbours 1 Ga at 1.84 Å, 1 Fe at 1.86 Å, 2 Ba at 2.64–2.98 Å
O ×2 at 0.0849 0.0598 0.2940; neighbours 2 Al at 1.75 Å, 2 Ba at 2.70–3.36 Å
O ×2 at 0.3705 0.9769 0.6010; neighbours 1 Al at 1.76 Å, 1 Ga at 1.82 Å, 2 Ba at 2.76–2.97 Å
O ×2 at 0.7299 0.9785 0.6180; neighbours 1 Ga at 1.84 Å, 1 Fe at 1.87 Å, 2 Ba at 2.76–2.97 Å
O ×2 at 0.7017 0.0693 0.9217; neighbours 1 Ga at 1.83 Å, 1 Fe at 1.86 Å, 2 Ba at 2.65–3.36 Å
O ×2 at 0.8656 0.2662 0.7828; neighbours 1 Al at 1.75 Å, 1 Fe at 1.85 Å, 2 Ba at 2.61–3.09 Å
O ×2 at 0.0473 0.9950 0.5914; neighbours 1 Al at 1.76 Å, 1 Ga at 1.83 Å, 2 Ba at 2.76–3.03 Å
O ×2 at 0.3845 0.9747 0.2720; neighbours 1 Al at 1.76 Å, 1 Fe at 1.86 Å, 2 Ba at 2.73–2.98 Å
O ×2 at 0.3904 0.9979 0.9368; neighbours 1 Ga at 1.84 Å, 1 Fe at 1.88 Å, 2 Ba at 2.72–2.87 Å
O ×2 at 0.2186 0.2534 0.5776; neighbours 1 Al at 1.75 Å, 1 Ga at 1.83 Å, 2 Ba at 2.63–3.01 Å
O ×2 at 0.7180 0.0524 0.2817; neighbours 1 Ga at 1.84 Å, 1 Fe at 1.86 Å, 2 Ba at 2.69–3.17 Å
Volume 324.4 Å³ per formula unit, formation energy -2.724 eV/atom

### Na6MgHf7Si6S6O48
Space group P1 (No. 1), 222 atoms in the conventional cell
Cell: a = 8.856 Å, b = 15.404 Å, c = 22.658 Å, α = 89.90 °, β = 89.67 °, γ = 89.94 °
Na: neighbours 5 to 9 O at 2.26–3.04 Å
Hf: neighbours 6 O at 1.90–2.32 Å
Mg: neighbours 6 O at 1.94–2.26 Å
Si: neighbours 4 O at 1.58–1.66 Å
S: neighbours 4 O at 1.44–1.50 Å
O: neighbours 0 to 1 Si at 1.58–1.66 Å, 0 to 1 Hf at 1.90–2.32 Å, 0 to 3 Na at 2.26–3.04 Å, 0 to 1 S at 1.44–1.50 Å, 0 to 1 Mg at 1.94–2.26 Å
Volume 1030.3 Å³ per formula unit, formation energy -2.739 eV/atom

### Ba6MgSc2C2O6F14
Space group Amm2 (No. 38), 62 atoms in the conventional cell
Cell: a = 6.173 Å, b = 11.575 Å, c = 13.517 Å
Ba ×4 at 0.5000 0.2236 0.6219; neighbours 7 F at 2.63–3.20 Å, 4 O at 2.69–3.50 Å
Ba ×4 at 0.0000 0.2507 0.3807; neighbours 7 F at 2.52–2.89 Å, 4 O at 2.97–3.62 Å
Ba ×2 at 0.0000 0.0000 0.0728; neighbours 11 F at 2.56–3.16 Å
Ba ×2 at 0.5000 0.0000 0.8913; neighbours 11 F at 2.73–3.11 Å
Mg ×2 at 0.0000 0.0000 0.2903; neighbours 1 O at 1.85 Å, 4 F at 1.91 Å
Sc ×2 at 0.5000 0.0000 0.2745; neighbours 5 F at 2.07–2.24 Å, 2 O at 2.32 Å
Sc ×2 at 0.0000 0.0000 0.7207; neighbours 5 F at 2.20–2.26 Å, 2 O at 2.33 Å
C ×2 at 0.5000 0.0000 0.4748; neighbours 3 O at 1.28–1.29 Å
C ×2 at 0.0000 0.0000 0.5226; neighbours 3 O at 1.28–1.29 Å
O ×2 at 0.5000 0.0000 0.5692; neighbours 1 C at 1.28 Å, 2 Ba at 2.69 Å
O ×4 at 0.0000 0.0959 0.5694; neighbours 1 C at 1.28 Å, 1 Sc at 2.33 Å, 3 Ba at 3.12–3.50 Å
O ×4 at 0.5000 0.0956 0.4254; neighbours 1 C at 1.29 Å, 1 Sc at 2.32 Å, 3 Ba at 3.04–3.62 Å
O ×2 at 0.0000 0.0000 0.4269; neighbours 1 C at 1.29 Å, 1 Mg at 1.85 Å, 2 Ba at 2.97 Å
F ×8 at 0.2566 0.6540 0.5009; neighbours 4 Ba at 2.52–2.76 Å
F ×2 at 0.5000 0.0000 0.1214; neighbours 1 Sc at 2.07 Å, 5 Ba at 3.11–3.20 Å
F ×2 at 0.0000 0.0000 0.8831; neighbours 1 Sc at 2.20 Å, 5 Ba at 2.56–3.09 Å
F ×8 at 0.2082 0.8894 0.2461; neighbours 1 Mg at 1.91 Å, 1 Sc at 2.24 Å, 3 Ba at 2.76–3.12 Å
F ×8 at 0.2577 0.8712 0.7635; neighbours 1 Sc at 2.26 Å, 3 Ba at 2.64–2.73 Å
Volume 482.9 Å³ per formula unit, formation energy -3.423 eV/atom